Relaxed crystal structure (calculated, ±0.03 eV per atom)

### RbTiBr3
Space group C2/m (No. 12), 20 atoms in the conventional cell
Cell: a = 12.869 Å, b = 7.428 Å, c = 6.311 Å, β = 90.17 °
Rb ×4 at 0.6667 0.0000 0.7500; neighbours 12 Br at 3.71–3.82 Å
Ti ×2 at 0.0000 0.0000 0.0000; neighbours 6 Br at 2.67 Å
Ti ×2 at 0.5000 0.5000 0.5000; neighbours 6 Br at 2.67 Å
Br ×8 at 0.9165 0.7493 0.7496; neighbours 2 Ti at 2.67 Å, 4 Rb at 3.71–3.82 Å
Br ×4 at 0.6671 0.5000 0.7510; neighbours 2 Ti at 2.67 Å, 4 Rb at 3.71–3.82 Å
Volume 150.8 Å³ per formula unit, formation energy -8.15 eV per formula unit